## Relaxed crystal structure (computed, ±0.03 eV per atom)

Cs3Fe2Cl9
Space group P6_3/mmc (No. 194), 28 atoms in the conventional cell
Cell: a = 7.152 Å, c = 17.600 Å
Cs ×4; neighbours 12 Cl at 3.58–3.72 Å
Cs ×2; neighbours 12 Cl at 3.56–3.58 Å
Fe ×4; neighbours 6 Cl at 2.27–2.52 Å
Cl ×12; neighbours 1 Fe at 2.27 Å, 4 Cs at 3.56–3.60 Å
Cl ×6; neighbours 2 Fe at 2.52 Å, 4 Cs at 3.58–3.72 Å
Volume 389.8 Å³ per formula unit, formation energy -23.93 eV per formula unit
Same arrangement of atoms: Cs3Tm2I9, Cs3Ti2Cl9, Cs3Cr2Br9, Cs3Cr2Cl9